Polymorphs of BaMg14CuO16 (calculated, machine-learned potential, ±7 meV/atom)

a) Pmm2, 366.1 Å³ per formula unit, relative energy 0 meV/atom; a = 4.117 Å, b = 8.219 Å, c = 10.819 Å
   Ba: 5 O at 2.45–2.82 Å
   Mg: 5 to 6 O at 1.99–2.35 Å
   Cu: 5 O at 1.91–2.40 Å
   O: 3 to 6 Mg at 1.99–2.35 Å, 0 to 2 Cu at 1.91–2.40 Å, 0 to 2 Ba at 2.45–2.82 Å

b) Pmm2, 345.1 Å³ per formula unit, relative energy 27 meV/atom; a = 4.118 Å, b = 8.066 Å, c = 10.389 Å
   Ba: 6 O at 2.42–3.59 Å
   Mg: 5 to 6 O at 1.98–2.49 Å
   Cu: 5 O at 1.94–2.13 Å
   O: 3 to 6 Mg at 1.98–2.49 Å, 0 to 2 Cu at 1.94–2.13 Å, 0 to 2 Ba at 2.42–3.59 Å

---

Crystal structures (±0.04 eV per atom)

Ba2CuUO6
Space group I4/mmm (No. 139), 20 atoms in the conventional cell
Cell: a = 5.763 Å, c = 8.788 Å
Ba ×4 at 0.0000 0.5000 0.7500
U ×2 at 0.0000 0.0000 0.0000
Cu ×2 at 0.5000 0.5000 0.0000
O ×8 at 0.2434 0.2434 0.5000
O ×4 at 0.5000 0.5000 0.7296
Volume 146.0 Å³ per formula unit, formation energy -29.06 eV per formula unit

---

BaCu2V2O8
Space group I-42d (No. 122), 104 atoms in the conventional cell
Cell: a = 12.716 Å, c = 8.121 Å
Ba ×4 at 0.5000 0.0000 0.7500
Ba ×4 at 0.0000 0.5000 0.7500
V ×8 at 0.2500 0.4028 0.8750
V ×8 at 0.4438 0.2500 0.6250
Cu ×16 at 0.3405 0.3252 0.2559
O ×16 at 0.6593 0.5209 0.2742
O ×16 at 0.6627 0.5196 0.7803
O ×16 at 0.6331 0.8186 0.7605
O ×16 at 0.6716 0.1751 0.2680
Volume 164.2 Å³ per formula unit, formation energy -28.08 eV per formula unit

---

BaCuV2O7
Space group Pnma (No. 62), 44 atoms in the conventional cell
Cell: a = 14.974 Å, b = 5.499 Å, c = 7.492 Å
Ba ×4 at 0.7993 0.7500 0.8814
V ×4 at 0.0919 0.7500 0.8869
V ×4 at 0.6076 0.7500 0.1428
Cu ×4 at 0.8652 0.7500 0.3854
O ×4 at 0.0042 0.7500 0.4189
O ×4 at 0.1285 0.7500 0.1195
O ×4 at 0.9833 0.7500 0.8613
O ×8 at 0.1434 0.0005 0.7982
O ×8 at 0.8360 0.9995 0.5625
Volume 154.2 Å³ per formula unit, formation energy -26.44 eV per formula unit

---

BaCuYVO5
Space group P4mm (No. 99), 9 atoms in the conventional cell
Cell: a = 3.877 Å, c = 7.626 Å
Ba ×1 at 0.5000 0.5000 0.9966
Y ×1 at 0.5000 0.5000 0.4566
V ×1 at 0.0000 0.0000 0.7028
Cu ×1 at 0.0000 0.0000 0.2594
O ×2 at 0.5000 0.0000 0.6416
O ×2 at 0.5000 0.0000 0.2736
O ×1 at 0.0000 0.0000 0.9370
Volume 114.6 Å³ per formula unit, formation energy -24.30 eV per formula unit

---

Ba2CuWO6
Space group I4/mmm (No. 139), 20 atoms in the conventional cell
Cell: a = 5.545 Å, c = 8.599 Å
Ba ×4 at 0.0000 0.5000 0.2500
Cu ×2 at 0.0000 0.0000 0.0000
W ×2 at 0.0000 0.0000 0.5000
O ×8 at 0.2456 0.2456 0.5000
O ×4 at 0.0000 0.0000 0.2782
Volume 132.2 Å³ per formula unit, formation energy -25.39 eV per formula unit

---

BaCuWO5
Space group P1 (No. 1), 8 atoms in the conventional cell
Cell: a = 3.829 Å, b = 4.049 Å, c = 7.002 Å, α = 105.86 °, β = 90.87 °, γ = 90.36 °
Ba ×1 at 0.0048 0.0329 0.0164
Cu ×1 at 0.5206 0.6697 0.2933
W ×1 at 0.4553 0.3822 0.6336
O ×1 at 0.4862 0.8282 0.6428
O ×1 at 0.9903 0.3291 0.6384
O ×1 at 0.5113 0.1854 0.3556
O ×1 at 0.0176 0.6364 0.2413
O ×1 at 0.5140 0.4360 0.9023
Volume 104.4 Å³ per formula unit, formation energy -16.70 eV per formula unit

---

Ba4Cu4Y2W2O17
Space group P1 (No. 1), 29 atoms in the conventional cell
Cell: a = 5.762 Å, b = 5.920 Å, c = 12.029 Å, α = 101.84 °, β = 101.84 °, γ = 96.74 °
Ba ×1 at 0.0278 0.0054 0.0119
Ba ×1 at 0.6635 0.6669 0.3194
Ba ×1 at 0.3176 0.3050 0.6627
Ba ×1 at 0.8239 0.8268 0.6668
Y ×1 at 0.4784 0.5708 0.0000
Y ×1 at 0.2298 0.0457 0.3208
Cu ×1 at 0.7363 0.2442 0.4891
Cu ×1 at 0.4220 0.9098 0.8396
Cu ×1 at 0.1043 0.5563 0.1590
Cu ×1 at 0.6071 0.1227 0.1635
W ×1 at 0.8983 0.4098 0.8378
W ×1 at 0.2384 0.7259 0.4984
O ×1 at 0.8926 0.4943 0.0085
O ×1 at 0.8870 0.9856 0.2053
O ×1 at 0.5063 0.9715 0.4899
O ×1 at 0.5906 0.2222 0.3288
O ×1 at 0.8550 0.3248 0.6729
O ×1 at 0.9804 0.5145 0.4999
O ×1 at 0.4635 0.5291 0.5124
O ×1 at 0.1431 0.6834 0.8518
O ×1 at 0.6573 0.6018 0.8251
O ×1 at 0.5533 0.9467 0.0003
O ×1 at 0.3027 0.8438 0.6641
O ×1 at 0.1786 0.2686 0.8685
O ×1 at 0.4127 0.3584 0.1242
O ×1 at 0.6872 0.1377 0.8255
O ×1 at 0.3262 0.8139 0.1592
O ×1 at 0.0519 0.9747 0.4771
O ×1 at 0.1680 0.6389 0.3272
Volume 387.6 Å³ per formula unit, formation energy -69.74 eV per formula unit

---

Ba8Cu12Y4O27
Space group C2/m (No. 12), 102 atoms in the conventional cell
Cell: a = 15.229 Å, b = 7.758 Å, c = 12.270 Å, β = 108.07 °
Ba ×4 at 0.0823 0.0000 0.8087
Ba ×4 at 0.3220 0.5000 0.8078
Ba ×4 at 0.0788 0.5000 0.8154
Ba ×4 at 0.3286 0.0000 0.8159
Y ×4 at 0.2496 0.5000 0.4980
Y ×2 at 0.0000 0.5000 0.5000
Y ×2 at 0.5000 0.5000 0.5000
Cu ×8 at 0.1603 0.2502 0.6414
Cu ×8 at 0.4106 0.7492 0.6426
Cu ×4 at 0.2500 0.2500 0.0000
Cu ×4 at 0.5000 0.7602 0.0000
O ×4 at 0.1552 0.5000 0.6200
O ×4 at 0.1557 0.0000 0.6233
O ×4 at 0.4066 0.0000 0.6252
O ×4 at 0.4045 0.5000 0.6193
O ×8 at 0.2802 0.2497 0.6211
O ×8 at 0.0303 0.2501 0.6211
O ×8 at 0.2102 0.2506 0.8410
O ×8 at 0.4616 0.7299 0.8469
O ×4 at 0.2516 0.5000 0.0005
O ×2 at 0.5000 0.0000 0.0000
Volume 689.1 Å³ per formula unit, formation energy -108.92 eV per formula unit